# Crystal structures (calculated, machine-learned potential, ±0.05 eV/atom)

SmEuB12
Space group Fm-3m (No. 225), 56 atoms in the conventional cell
Cell: a = 8.276 Å
Sm ×4 at 0.0000 0.0000 0.0000; neighbours 24 B at 3.04 Å, 6 Eu at 4.14 Å
Eu ×4 at 0.5000 0.0000 0.0000; neighbours 24 B at 3.04 Å, 6 Sm at 4.14 Å
B ×48 at 0.6005 0.2500 0.7500; neighbours 5 B at 1.66–1.75 Å, 2 Sm at 3.04 Å, 2 Eu at 3.04 Å
Volume 141.7 Å³ per formula unit, formation energy −0.518 eV/atom

EuTmB12
Space group P4/mmm (No. 123), 14 atoms in the conventional cell
Cell: a = 5.830 Å, c = 4.122 Å
Eu ×1 at 0.0000 0.0000 0.0000; neighbours 24 B at 3.03 Å, 2 Eu at 4.12 Å, 4 Tm at 4.12 Å
Tm ×1 at 0.5000 0.5000 0.0000; neighbours 24 B at 3.03 Å, 2 Tm at 4.12 Å, 4 Eu at 4.12 Å
B ×4 at 0.0000 0.5000 0.2007; neighbours 5 B at 1.65–1.74 Å, 2 Tm at 3.03 Å, 2 Eu at 3.03 Å
B ×8 at 0.1498 0.6495 0.5000; neighbours 5 B at 1.65–1.75 Å, 2 Tm at 3.03 Å, 2 Eu at 3.03 Å
Volume 140.1 Å³ per formula unit, formation energy −0.451 eV/atom

BF3
Space group P2_1/c (No. 14), 32 atoms in the conventional cell
Cell: a = 4.609 Å, b = 13.736 Å, c = 7.226 Å, β = 107.48 °
B ×4 at 0.8669 0.8651 0.7393; neighbours 3 F at 1.30 Å
B ×4 at 0.5144 0.1158 0.7741; neighbours 3 F at 1.30 Å
F ×4 at 0.7544 0.7183 0.2749; neighbours 1 B at 1.31 Å
F ×4 at 0.0808 0.6335 0.1554; neighbours 1 B at 1.30 Å
F ×4 at 0.7623 0.5537 0.2901; neighbours 1 B at 1.31 Å
F ×4 at 0.7343 0.1482 0.9225; neighbours 1 B at 1.31 Å
F ×4 at 0.2768 0.4261 0.3013; neighbours 1 B at 1.30 Å
F ×4 at 0.5356 0.3734 0.0981; neighbours 1 B at 1.31 Å
Volume 54.6 Å³ per formula unit, formation energy −3.029 eV/atom

* * *

# Crystal structures (±0.7 kcal/mol per atom)

BF3
Space group P-1 (No. 2), 32 atoms in the conventional cell
Cell: a = 4.589 Å, b = 7.221 Å, c = 13.768 Å, α = 85.92 °, β = 88.80 °, γ = 72.58 °
B ×2 at 0.1330 0.2420 0.6348
B ×2 at 0.5092 0.7302 0.6158
B ×2 at 0.1390 0.7391 0.8653
B ×2 at 0.4834 0.7750 0.1162
F ×2 at 0.2328 0.3065 0.5532
F ×2 at 0.9185 0.1578 0.6341
F ×2 at 0.2511 0.2639 0.7177
F ×2 at 0.2652 0.7075 0.5779
F ×2 at 0.7250 0.5787 0.6522
F ×2 at 0.5403 0.9047 0.6184
F ×2 at 0.9241 0.6550 0.8669
F ×2 at 0.2465 0.7905 0.7818
F ×2 at 0.2504 0.7746 0.9465
F ×2 at 0.4642 0.5983 0.1353
F ×2 at 0.7226 0.8026 0.0721
F ×2 at 0.2592 0.9237 0.1424
Volume 54.3 Å³ per formula unit, formation energy -279 kcal/mol

---

B2F3
Space group P2/c (No. 13), 320 atoms in the conventional cell
Cell: a = 24.088 Å, b = 7.211 Å, c = 25.110 Å, β = 107.01 °
B: neighbours 0 to 2 F at 1.30–1.34 Å, 1 to 5 B at 1.65–1.98 Å
F: neighbours 1 B at 1.30–1.34 Å
Volume 65.2 Å³ per formula unit, formation energy -254 kcal/mol